Crystal structures (computed, ±0.03 eV/atom)

CuBr
Space group P6_3/mmc (No. 194), 4 atoms in the conventional cell
Cell: a = 4.108 Å, c = 6.140 Å
Cu ×2 at 0.0000 0.0000 0.2500
Br ×2 at 0.6667 0.3333 0.2500
Volume 44.9 Å³ per formula unit, formation energy -0.442 eV/atom

---

CuErTe2BrO6
Space group P2_1/c (No. 14), 44 atoms in the conventional cell
Cell: a = 5.374 Å, b = 14.894 Å, c = 9.202 Å, β = 97.67 °
Er ×4 at 0.7535 0.5881 0.0199
Cu ×4 at 0.2353 0.2306 0.1933
Te ×4 at 0.2629 0.9034 0.7819
Te ×4 at 0.2531 0.6439 0.7739
Br ×4 at 0.7582 0.8965 0.0431
O ×4 at 0.0194 0.6819 0.2044
O ×4 at 0.8765 0.4801 0.8671
O ×4 at 0.5254 0.8548 0.6919
O ×4 at 0.3802 0.9601 0.3720
O ×4 at 0.5090 0.7079 0.8912
O ×4 at 0.0023 0.1718 0.6132
Volume 182.5 Å³ per formula unit, formation energy -1.761 eV/atom

---

K2CuBr2F2
Space group P4/mmm (No. 123), 7 atoms in the conventional cell
Cell: a = 4.948 Å, c = 6.696 Å
K ×2 at 0.5000 0.0000 0.5000
Cu ×1 at 0.5000 0.5000 0.0000
Br ×2 at 0.5000 0.0000 0.0000
F ×1 at 0.5000 0.5000 0.5000
F ×1 at 0.0000 0.0000 0.5000
Volume 164.0 Å³ per formula unit, formation energy -1.631 eV/atom

---

CuGaBr3
Space group P1 (No. 1), 10 atoms in the conventional cell
Cell: a = 6.539 Å, b = 7.046 Å, c = 8.105 Å, α = 108.25 °, β = 98.08 °, γ = 116.62 °
Ga ×1 at 0.2525 0.6116 0.9208
Ga ×1 at 0.9074 0.9424 0.8537
Cu ×1 at 0.2987 0.7401 0.5324
Cu ×1 at 0.8124 0.1353 0.4207
Br ×1 at 0.2827 0.2651 0.0481
Br ×1 at 0.7698 0.6948 0.9979
Br ×1 at 0.6445 0.0808 0.8246
Br ×1 at 0.4023 0.9143 0.3198
Br ×1 at 0.9085 0.7465 0.5620
Br ×1 at 0.2211 0.3691 0.5200
Volume 149.6 Å³ per formula unit, formation energy -0.681 eV/atom


Crystal structures (±0.05 eV per atom)

CuH12N2Br4O2
Space group P4_2/mnm (No. 136), 42 atoms in the conventional cell
Cell: a = 7.895 Å, c = 8.219 Å
Cu ×2; neighbours 2 O at 1.94 Å, 4 Br at 2.41–3.11 Å
H ×8; neighbours 1 O at 0.97 Å
H ×16; neighbours 1 N at 1.03 Å
Br ×4; neighbours 1 Cu at 3.11 Å
Br ×4; neighbours 1 Cu at 2.41 Å
N ×4; neighbours 4 H at 1.03 Å
O ×4; neighbours 2 H at 0.97 Å, 1 Cu at 1.94 Å
Volume 256.1 Å³ per formula unit, formation energy -14.78 eV per formula unit

CuH12Br2O12
Space group P1 (No. 1), 108 atoms in the conventional cell
Cell: a = 9.445 Å, b = 11.369 Å, c = 11.951 Å, α = 93.60 °, β = 98.72 °, γ = 92.11 °
Cu: neighbours 3 to 4 O at 1.86–2.04 Å, 0 to 1 Br at 2.38 Å
H: neighbours 1 O at 0.96–1.02 Å
Br: neighbours 0 to 1 O at 1.87–1.96 Å, 0 to 1 Cu at 2.38 Å
O: neighbours 0 to 2 H at 0.96–1.02 Å, 0 to 1 Cu at 1.86–2.04 Å, 0 to 1 O at 1.20–1.45 Å, 0 to 1 Br at 1.87–1.96 Å
Volume 316.1 Å³ per formula unit, formation energy -18.85 eV per formula unit

CuHgSBr
Space group Pbam (No. 55), 32 atoms in the conventional cell
Cell: a = 10.012 Å, b = 18.148 Å, c = 4.103 Å
Cu ×4; neighbours 2 S at 2.26 Å, 1 Br at 2.40 Å
Cu ×4; neighbours 2 S at 2.28 Å, 2 Br at 2.48–2.58 Å
Hg ×4; neighbours 2 S at 2.38 Å, 4 Br at 3.07–3.46 Å
Hg ×4; neighbours 2 S at 2.37–2.39 Å, 2 Br at 3.04 Å
S ×4; neighbours 2 Cu at 2.26 Å, 2 Hg at 2.38 Å
S ×4; neighbours 2 Cu at 2.28 Å, 2 Hg at 2.37 Å
Br ×4; neighbours 2 Cu at 2.40–2.48 Å, 2 Hg at 3.04 Å
Br ×4; neighbours 1 Cu at 2.58 Å, 4 Hg at 3.07–3.46 Å
Volume 93.2 Å³ per formula unit, formation energy -1.73 eV per formula unit

CuHgSeBr
Space group Pmma (No. 51), 16 atoms in the conventional cell
Cell: a = 10.037 Å, b = 4.329 Å, c = 9.335 Å
Cu ×4; neighbours 2 Se at 2.40 Å, 2 Br at 2.45–2.63 Å
Hg ×2; neighbours 2 Se at 2.48 Å, 2 Br at 3.03 Å
Hg ×2; neighbours 2 Se at 2.47 Å, 4 Br at 3.35 Å
Se ×4; neighbours 2 Cu at 2.40 Å, 2 Hg at 2.47 Å
Br ×2; neighbours 2 Cu at 2.45 Å, 2 Hg at 3.03 Å
Br ×2; neighbours 2 Cu at 2.63 Å, 4 Hg at 3.35 Å
Volume 101.4 Å³ per formula unit, formation energy -1.66 eV per formula unit

Cu4IBr3
Space group R-3m (No. 166), 24 atoms in the conventional cell
Cell: a = 3.865 Å, c = 37.507 Å
Cu ×6; neighbours 6 Br at 2.69 Å
Cu ×6; neighbours 3 Br at 2.72 Å, 3 I at 2.79 Å
I ×3; neighbours 6 Cu at 2.79 Å
Br ×6; neighbours 6 Cu at 2.69–2.72 Å
Br ×3; neighbours 6 Cu at 2.70 Å
Volume 161.7 Å³ per formula unit, formation energy -2.61 eV per formula unit

Cu4I3Br
Space group C2/m (No. 12), 16 atoms in the conventional cell
Cell: a = 13.174 Å, b = 3.991 Å, c = 6.872 Å, β = 100.44 °
Cu ×4; neighbours 1 Br at 2.74 Å, 5 I at 2.77–2.90 Å
Cu ×4; neighbours 4 I at 2.74–2.91 Å, 2 Br at 2.74 Å
I ×4; neighbours 6 Cu at 2.74–2.91 Å
I ×2; neighbours 6 Cu at 2.80–2.86 Å
Br ×2; neighbours 6 Cu at 2.74 Å
Volume 177.7 Å³ per formula unit, formation energy -1.77 eV per formula unit

K2CuInBr6
Space group Fm-3m (No. 225), 40 atoms in the conventional cell
Cell: a = 10.548 Å
K ×8; neighbours 12 Br at 3.73 Å
In ×4; neighbours 6 Br at 2.65 Å
Cu ×4; neighbours 6 Br at 2.63 Å
Br ×24; neighbours 1 Cu at 2.63 Å, 1 In at 2.65 Å, 4 K at 3.73 Å
Volume 293.4 Å³ per formula unit, formation energy -12.51 eV per formula unit

Rb2CuInBr6
Space group Fm-3m (No. 225), 40 atoms in the conventional cell
Cell: a = 10.589 Å
Rb ×8; neighbours 12 Br at 3.74 Å
In ×4; neighbours 6 Br at 2.65 Å
Cu ×4; neighbours 6 Br at 2.64 Å
Br ×24; neighbours 1 Cu at 2.64 Å, 1 In at 2.65 Å, 4 Rb at 3.74 Å
Volume 296.8 Å³ per formula unit, formation energy -13.00 eV per formula unit